Lowest-energy products of mixtures of solids, 0 K (computed, machine-learned potential)

Pm2O3 + Ru: no products of lower energy found
2 SnBr2 + 5 Ni ⟶ 2 NiBr2 + Ni3Sn2   -22 ± 5 kcal/mol
Ga2Se3 + Ir: no products of lower energy found
2 Bi2Se3 + 3 Th ⟶ 4 Bi + 3 ThSe2   -349 ± 11 kcal/mol
FeCl3 + AcCl3: no products of lower energy found
3 PbF4 + 4 Nd ⟶ 3 Pb + 4 NdF3   -978 ± 9 kcal/mol


NbCl5 + CdCl2: no products of lower energy found

3 TlF + Nd -> 3 Tl + NdF3
Formation energies (kJ/mol): TlF -326; Nd 0; Tl 0; NdF3 -1699.
ΔE = 3×(0) + 1×(-1699) − 3×(-326) − 1×(0) = -721 ± 13 kJ/mol

NdF3 + BiF3: no products of lower energy found

Rh2S3 + Yb2S3: no products of lower energy found

BeI2 + CdI2: no products of lower energy found

Er2Se3 + Mo: no products of lower energy found

SiS2 + 2 Be -> Si + 2 BeS
Formation energies (kJ/mol): SiS2 -228; Be 0; Si 0; BeS -258.
ΔE = 1×(0) + 2×(-258) − 1×(-228) − 2×(0) = -288 ± 16 kJ/mol

PbI2 + TmI3: no products of lower energy found

Sb2O5 + 5 Ca -> 2 Sb + 5 CaO
Formation energies (kJ/mol): Sb2O5 -1018.1; Ca 0.0; Sb 0.0; CaO -635.3.
ΔE = 2×(0.0) + 5×(-635.3) − 1×(-1018.1) − 5×(0.0) ≈ -2158 ± 20 kJ/mol

CeF4 + RhF3: no products of lower energy found


Cs2O + Ag: no products of lower energy found

Sc2O3 + Hg: no products of lower energy found

HfO2 + NiO: no products of lower energy found

LiI + IrI3: no products of lower energy found

ThBr4 + Ni: no products of lower energy found

SrTe + Sc: no products of lower energy found

BI3 + NbI5: no products of lower energy found

PtI4 + RhI3: no products of lower energy found


IrSe2 + 2 Zn ⟶ Ir + 2 ZnSe   -244 ± 18 kJ/mol
Rb2Se + CeSe2 ⟶ RbSe + RbCeSe2   -69 ± 17 kJ/mol
Hg2I2 + 3 CsI ⟶ Hg + Cs3HgI5   -13 ± 19 kJ/mol